## Relaxed crystal structures (calculated, ±3 kJ/mol per atom)

Li3VSi2O7
Space group P2_1 (No. 4), 78 atoms in the conventional cell
Cell: a = 8.448 Å, b = 12.912 Å, c = 8.461 Å, β = 119.82 °
Li ×2 at 0.4763 0.8985 0.8095
Li ×2 at 0.4775 0.5673 0.8064
Li ×2 at 0.1663 0.2320 0.8315
Li ×2 at 0.1717 0.7325 0.8346
Li ×2 at 0.4996 0.4413 0.4993
Li ×2 at 0.1918 0.5657 0.1706
Li ×2 at 0.1900 0.9000 0.1657
Li ×2 at 0.8357 0.8999 0.5254
Li ×2 at 0.8296 0.5655 0.5237
V ×2 at 0.4976 0.2285 0.5020
V ×2 at 0.1661 0.5111 0.8329
V ×2 at 0.1673 0.9555 0.8329
Si ×2 at 0.4735 0.3457 0.8253
Si ×2 at 0.4763 0.1206 0.8271
Si ×2 at 0.1731 0.1210 0.1468
Si ×2 at 0.1739 0.3454 0.1471
Si ×2 at 0.8505 0.1209 0.5246
Si ×2 at 0.8499 0.3450 0.5262
O ×2 at 0.3699 0.8397 0.5718
O ×2 at 0.3680 0.6281 0.5751
O ×2 at 0.3692 0.2329 0.8001
O ×2 at 0.3142 0.0350 0.7433
O ×2 at 0.3101 0.4304 0.7415
O ×2 at 0.3822 0.6066 0.9589
O ×2 at 0.3826 0.8596 0.9614
O ×2 at 0.4281 0.8422 0.2966
O ×2 at 0.0814 0.8603 0.6191
O ×2 at 0.4232 0.6272 0.2918
O ×2 at 0.0774 0.6054 0.6182
O ×2 at 0.2565 0.0358 0.0669
O ×2 at 0.2578 0.4305 0.0678
O ×2 at 0.1956 0.2333 0.0643
O ×2 at 0.2960 0.3409 0.3664
O ×2 at 0.9332 0.2330 0.6304
O ×2 at 0.2926 0.1278 0.3650
O ×2 at 0.9281 0.4307 0.6876
O ×2 at 0.9303 0.0351 0.6863
O ×2 at 0.0409 0.6051 0.9233
O ×2 at 0.0395 0.8607 0.9205
Volume 133.4 Å³ per formula unit, formation energy -3520 kJ/mol

LiV2Si2O8
Space group P2_1 (No. 4), 26 atoms in the conventional cell
Cell: a = 4.781 Å, b = 9.909 Å, c = 5.710 Å, β = 90.54 °
Li ×2 at 0.7553 0.7810 0.1968
V ×2 at 0.2561 0.5638 0.0114
V ×2 at 0.2443 0.0336 0.4895
Si ×2 at 0.6809 0.2061 0.4873
Si ×2 at 0.8141 0.3926 0.0051
O ×2 at 0.0131 0.1829 0.5029
O ×2 at 0.3923 0.8667 0.5112
O ×2 at 0.4900 0.6353 0.2943
O ×2 at 0.5168 0.1234 0.2795
O ×2 at 0.9688 0.4807 0.2156
O ×2 at 0.0228 0.9675 0.2166
O ×2 at 0.0802 0.7391 0.9944
O ×2 at 0.4816 0.4042 0.9895
Volume 135.3 Å³ per formula unit, formation energy -3436 kJ/mol

Li3VSi6O15
Space group Pc (No. 7), 100 atoms in the conventional cell
Cell: a = 7.828 Å, b = 9.747 Å, c = 14.757 Å, β = 90.05 °
Li ×2 at 0.7480 0.6689 0.0910
Li ×2 at 0.9866 0.2425 0.2431
Li ×2 at 0.5152 0.2441 0.2435
Li ×2 at 0.9976 0.2572 0.7572
Li ×2 at 0.4997 0.2554 0.7571
Li ×2 at 0.2515 0.1715 0.4068
V ×2 at 0.7502 0.4883 0.2554
V ×2 at 0.2496 0.0113 0.7447
Si ×2 at 0.2509 0.7215 0.4001
Si ×2 at 0.2491 0.7331 0.5984
Si ×2 at 0.4386 0.5341 0.1043
Si ×2 at 0.0597 0.5341 0.1032
Si ×2 at 0.0588 0.5464 0.9014
Si ×2 at 0.4430 0.5462 0.9023
Si ×2 at 0.7507 0.2283 0.9017
Si ×2 at 0.7492 0.2162 0.0990
Si ×2 at 0.5611 0.0391 0.3958
Si ×2 at 0.9415 0.0519 0.5975
Si ×2 at 0.9401 0.0392 0.3968
Si ×2 at 0.5565 0.0517 0.5966
O ×2 at 0.7498 0.7054 0.5024
O ×2 at 0.7518 0.6693 0.3198
O ×2 at 0.7489 0.6910 0.6863
O ×2 at 0.4144 0.6178 0.3936
O ×2 at 0.0877 0.6177 0.3925
O ×2 at 0.4145 0.6311 0.6101
O ×2 at 0.0837 0.6311 0.6090
O ×2 at 0.2491 0.6000 0.1173
O ×2 at 0.2509 0.6191 0.8963
O ×2 at 0.9225 0.5888 0.1738
O ×2 at 0.5751 0.5889 0.1754
O ×2 at 0.9391 0.6009 0.8231
O ×2 at 0.5635 0.6010 0.8246
O ×2 at 0.5131 0.5787 0.0046
O ×2 at 0.9871 0.5788 0.0032
O ×2 at 0.2502 0.2034 0.9973
O ×2 at 0.2478 0.1598 0.1775
O ×2 at 0.2516 0.1813 0.8153
O ×2 at 0.9162 0.1260 0.8928
O ×2 at 0.5853 0.1261 0.8917
O ×2 at 0.9125 0.1124 0.1042
O ×2 at 0.5855 0.1127 0.1035
O ×2 at 0.7489 0.1246 0.6011
O ×2 at 0.7506 0.1054 0.3833
O ×2 at 0.4391 0.1060 0.6752
O ×2 at 0.0579 0.1059 0.6768
O ×2 at 0.4271 0.0935 0.3236
O ×2 at 0.0748 0.0936 0.3251
O ×2 at 0.0149 0.0855 0.4960
O ×2 at 0.4845 0.0853 0.4947
Volume 281.5 Å³ per formula unit, formation energy -7185 kJ/mol

Li2VSiO5
Space group Pmc2_1 (No. 26), 36 atoms in the conventional cell
Cell: a = 8.986 Å, b = 4.404 Å, c = 9.081 Å
Li ×2 at 0.5000 0.6236 0.9941
Li ×4 at 0.7510 0.9980 0.9986
Li ×2 at 0.0000 0.9992 0.7516
V ×2 at 0.5000 0.9562 0.7095
V ×2 at 0.0000 0.4274 0.0024
Si ×4 at 0.7499 0.4989 0.7513
O ×2 at 0.5000 0.7991 0.5471
O ×4 at 0.6441 0.7411 0.8385
O ×4 at 0.6492 0.2606 0.6585
O ×4 at 0.8524 0.2944 0.8601
O ×4 at 0.8542 0.7063 0.6453
O ×2 at 0.0000 0.2009 0.5015
Volume 89.9 Å³ per formula unit, formation energy -2378 kJ/mol

Li3VSi6O15
Space group P2_1/c (No. 14), 100 atoms in the conventional cell
Cell: a = 10.875 Å, b = 9.851 Å, c = 14.382 Å, β = 129.45 °
Li ×4 at 0.9723 0.0002 0.2405
Li ×4 at 0.5071 0.1931 0.5621
Li ×4 at 0.1638 0.7598 0.5576
V ×4 at 0.8220 0.2581 0.1628
Si ×4 at 0.8822 0.8139 0.3497
Si ×4 at 0.1477 0.1954 0.4511
Si ×4 at 0.2387 0.4913 0.7208
Si ×4 at 0.7236 0.9980 0.9688
Si ×4 at 0.6078 0.4534 0.9245
Si ×4 at 0.3587 0.9448 0.7717
O ×4 at 0.2988 0.0940 0.5062
O ×4 at 0.7667 0.9362 0.2629
O ×4 at 0.7928 0.6707 0.2925
O ×4 at 0.2373 0.3403 0.4938
O ×4 at 0.0490 0.8323 0.3792
O ×4 at 0.0146 0.1718 0.3125
O ×4 at 0.8653 0.4254 0.2576
O ×4 at 0.1973 0.5866 0.4152
O ×4 at 0.6238 0.3386 0.0076
O ×4 at 0.3319 0.8090 0.8152
O ×4 at 0.5324 0.0104 0.8680
O ×4 at 0.4278 0.5125 0.8314
O ×4 at 0.2058 0.9506 0.0987
O ×4 at 0.6687 0.4021 0.8515
O ×4 at 0.0706 0.1746 0.5174
Volume 297.4 Å³ per formula unit, formation energy -7208 kJ/mol

Li2VSi6O15
Space group C2/c (No. 15), 96 atoms in the conventional cell
Cell: a = 16.493 Å, b = 9.794 Å, c = 7.795 Å, β = 117.88 °
Li ×8 at 0.2451 0.9996 0.2403
V ×4 at 0.2500 0.7500 0.0000
Si ×8 at 0.3995 0.5220 0.6490
Si ×8 at 0.1032 0.7132 0.1635
Si ×8 at 0.1039 0.7114 0.5427
O ×4 at 0.5000 0.5462 0.2500
O ×8 at 0.3180 0.5841 0.0656
O ×8 at 0.1230 0.6469 0.3713
O ×8 at 0.3876 0.6229 0.4723
O ×8 at 0.3877 0.6217 0.8032
O ×8 at 0.3210 0.1638 0.3962
O ×8 at 0.3209 0.1590 0.7507
O ×8 at 0.0001 0.6765 0.0021
Volume 278.2 Å³ per formula unit, formation energy -6844 kJ/mol